## Relaxed crystal structures (computed, ±0.05 eV per atom)

MoW3Te4S4
Space group P3m1 (No. 156), 12 atoms in the conventional cell
Cell: a = 3.319 Å, c = 35.584 Å
Te ×1 at 0.3333 0.6667 0.3358; neighbours 3 Mo at 2.68 Å
Te ×1 at 0.3333 0.6667 0.7071; neighbours 3 W at 2.69 Å
Te ×1 at 0.3333 0.6667 0.2302; neighbours 3 Mo at 2.68 Å
Te ×1 at 0.3333 0.6667 0.6013; neighbours 3 W at 2.69 Å
Mo ×1 at 0.6667 0.3333 0.2830; neighbours 6 Te at 2.68 Å, 6 Mo at 3.32 Å
W ×1 at 0.3333 0.6667 0.0971; neighbours 6 S at 2.44 Å
W ×1 at 0.3333 0.6667 0.4686; neighbours 6 S at 2.44 Å
W ×1 at 0.6667 0.3333 0.6543; neighbours 6 Te at 2.69 Å, 6 W at 3.32 Å
S ×1 at 0.6667 0.3333 0.0545; neighbours 3 W at 2.44 Å
S ×1 at 0.6667 0.3333 0.4261; neighbours 3 W at 2.44 Å
S ×1 at 0.6667 0.3333 0.1397; neighbours 3 W at 2.44 Å
S ×1 at 0.6667 0.3333 0.5112; neighbours 3 W at 2.44 Å
Volume 339.4 Å³ per formula unit, formation energy -5.53 eV per formula unit

CuZr2H5
Space group C2/m (No. 12), 32 atoms in the conventional cell
Cell: a = 10.801 Å, b = 3.613 Å, c = 8.217 Å, β = 123.61 °
Zr ×4 at 0.9189 0.0000 0.1561; neighbours 9 H at 1.99–2.23 Å
Zr ×4 at 0.8269 0.5000 0.4255; neighbours 8 H at 2.03–2.18 Å
Cu ×4 at 0.6232 0.0000 0.1515; neighbours 4 H at 1.75–1.86 Å, 1 Cu at 2.44 Å
H ×4 at 0.8629 0.0000 0.5754; neighbours 4 Zr at 2.05–2.16 Å
H ×4 at 0.0349 0.5000 0.6719; neighbours 4 Zr at 2.03–2.17 Å
H ×4 at 0.1833 0.5000 0.9782; neighbours 1 Cu at 1.86 Å, 3 Zr at 2.09–2.12 Å
H ×4 at 0.8177 0.0000 0.2983; neighbours 1 Cu at 1.75 Å, 3 Zr at 1.99–2.06 Å
H ×4 at 0.6180 0.5000 0.1391; neighbours 2 Cu at 1.81 Å, 3 Zr at 2.18–2.23 Å
Volume 66.8 Å³ per formula unit, formation energy -3.17 eV per formula unit

BaSc2Te4
Space group Pnma (No. 62), 28 atoms in the conventional cell
Cell: a = 13.253 Å, b = 4.260 Å, c = 15.495 Å
Ba ×4 at 0.2379 0.2500 0.8281; neighbours 8 Te at 3.45–3.59 Å, 3 Sc at 4.15–4.65 Å, 2 Ba at 4.26 Å
Sc ×4 at 0.5567 0.2500 0.8901; neighbours 6 Te at 2.88–2.95 Å, 2 Ba at 4.15–4.33 Å
Sc ×4 at 0.4195 0.7500 0.5963; neighbours 6 Te at 2.90–2.98 Å, 2 Sc at 4.24 Å, 1 Ba at 4.65 Å
Te ×4 at 0.0281 0.7500 0.2153; neighbours 3 Sc at 2.90–2.93 Å, 2 Ba at 3.56–3.59 Å
Te ×4 at 0.4117 0.7500 0.9261; neighbours 3 Sc at 2.88–2.92 Å, 2 Ba at 3.49 Å
Te ×4 at 0.2034 0.7500 0.6505; neighbours 3 Sc at 2.95–2.98 Å, 2 Ba at 3.51 Å
Te ×4 at 0.1227 0.7500 0.9734; neighbours 3 Sc at 2.90 Å, 2 Ba at 3.45 Å
Volume 218.7 Å³ per formula unit, formation energy -11.61 eV per formula unit